# Crystal structure (computed, ±1.2 kcal/mol per atom)

MnH12N8O15
Space group Pca2_1 (No. 29), 144 atoms in the conventional cell
Cell: a = 12.048 Å, b = 7.895 Å, c = 14.642 Å
Mn ×4 at 0.9308 0.0036 0.2893; neighbours 8 O at 2.23–2.37 Å
H ×4 at 0.8982 0.4267 0.7576; neighbours 1 N at 1.02 Å
H ×4 at 0.9440 0.4679 0.8636; neighbours 1 N at 1.03 Å
H ×4 at 0.9677 0.6026 0.7764; neighbours 1 N at 1.02 Å
H ×4 at 0.0346 0.4180 0.7813; neighbours 1 N at 1.02 Å
H ×4 at 0.8292 0.8195 0.0559; neighbours 1 N at 1.02 Å
H ×4 at 0.7977 0.6999 0.1463; neighbours 1 N at 1.02 Å
H ×4 at 0.8439 0.6086 0.0494; neighbours 1 N at 1.03 Å
H ×4 at 0.7172 0.6957 0.0530; neighbours 1 N at 1.02 Å
H ×4 at 0.3122 0.6429 0.4650; neighbours 1 N at 1.02 Å
H ×4 at 0.3697 0.8249 0.4992; neighbours 1 N at 1.02 Å
H ×4 at 0.3035 0.7027 0.5743; neighbours 1 N at 1.03 Å
H ×4 at 0.2316 0.8084 0.4957; neighbours 1 N at 1.03 Å
N ×4 at 0.9614 0.4786 0.7948; neighbours 4 H at 1.02 Å
N ×4 at 0.7970 0.7056 0.0765; neighbours 4 H at 1.02 Å
N ×4 at 0.3043 0.7439 0.5078; neighbours 4 H at 1.02 Å
N ×4 at 0.7820 0.7715 0.3402; neighbours 3 O at 1.21–1.29 Å
N ×4 at 0.0672 0.0396 0.1493; neighbours 3 O at 1.22–1.27 Å
N ×4 at 0.0639 0.9828 0.4339; neighbours 3 O at 1.23–1.26 Å
N ×4 at 0.7942 0.2512 0.2286; neighbours 3 O at 1.24–1.26 Å
N ×4 at 0.0129 0.4496 0.0232; neighbours 3 O at 1.24–1.27 Å
O ×4 at 0.7936 0.9110 0.3809; neighbours 1 N at 1.26 Å, 1 Mn at 2.25 Å
O ×4 at 0.8463 0.7481 0.2713; neighbours 1 N at 1.29 Å, 1 Mn at 2.27 Å
O ×4 at 0.7151 0.6659 0.3640; neighbours 1 N at 1.21 Å
O ×4 at 0.0588 0.1502 0.2122; neighbours 1 N at 1.27 Å, 1 Mn at 2.23 Å
O ×4 at 0.0192 0.8998 0.1632; neighbours 1 N at 1.26 Å, 1 Mn at 2.28 Å
O ×4 at 0.1184 0.0680 0.0791; neighbours 1 N at 1.22 Å
O ×4 at 0.0650 0.8726 0.3719; neighbours 1 N at 1.26 Å, 1 Mn at 2.27 Å
O ×4 at 0.0034 0.1115 0.4213; neighbours 1 N at 1.26 Å, 1 Mn at 2.29 Å
O ×4 at 0.1191 0.9665 0.5040; neighbours 1 N at 1.23 Å
O ×4 at 0.8460 0.2740 0.3019; neighbours 1 N at 1.25 Å, 1 Mn at 2.37 Å
O ×4 at 0.8043 0.1099 0.1896; neighbours 1 N at 1.26 Å, 1 Mn at 2.27 Å
O ×4 at 0.7355 0.3638 0.1947; neighbours 1 N at 1.24 Å
O ×4 at 0.0234 0.4871 0.1047; neighbours 1 N at 1.24 Å
O ×4 at 0.9177 0.4518 0.9865; neighbours 1 N at 1.27 Å
O ×4 at 0.0953 0.4123 0.9751; neighbours 1 N at 1.25 Å
Volume 348.2 Å³ per formula unit, formation energy -466 kcal/mol